## Polymorphs of Yb3Pb (computed, from a machine-learned potential, ±0.6 kcal/mol)

A) Pm-3m, 120.0 Å³ per formula unit, energy above the lowest 0.1 kcal/mol
   Yb: 4 Pb at 3.49 Å, 8 Yb at 3.49 Å
   Pb: 12 Yb at 3.49 Å

B) P6_3/mmc, 120.7 Å³ per formula unit, energy above the lowest 0.0 kcal/mol
   Yb: 8 Yb at 3.43–3.62 Å, 4 Pb at 3.43–3.52 Å
   Pb: 12 Yb at 3.43–3.52 Å

* * *

## Polymorphs of Yb2PdAg

a) P4/mmm, 89.5 Å³ per formula unit, energy above the lowest 0.0 kcal/mol
   Yb: 4 Pd at 3.01 Å, 4 Ag at 3.14 Å, 6 Yb at 3.38–3.80 Å
   Ag: 8 Yb at 3.14 Å, 4 Ag at 3.53 Å
   Pd: 8 Yb at 3.01 Å

b) Fm-3m, 89.2 Å³ per formula unit, energy above the lowest 1.1 kcal/mol
   Yb: 4 Pd at 3.07 Å, 4 Ag at 3.07 Å, 6 Yb at 3.55 Å
   Ag: 8 Yb at 3.07 Å, 6 Pd at 3.55 Å
   Pd: 8 Yb at 3.07 Å, 6 Ag at 3.55 Å